MgPb4Cr4O16 polymorphs (calculated, ±7 meV/atom)

1) P-1, 360.1 Å³ per formula unit, relative energy 7 meV/atom; a = 6.793 Å, b = 7.207 Å, c = 7.560 Å, α = 90.7 °, β = 90.5 °, γ = 103.3 °
   Mg: 4 O at 1.98–2.01 Å
   Cr: 4 O at 1.63–1.76 Å
   Pb: 8 O at 2.34–3.02 Å
   O: 1 Cr at 1.63–1.76 Å, 0 to 1 Mg at 1.98–2.01 Å, 2 Pb at 2.34–3.02 Å
2) P1, 378.0 Å³ per formula unit, relative energy 7 meV/atom; a = 6.933 Å, b = 7.281 Å, c = 7.627 Å, α = 87.3 °, β = 89.9 °, γ = 79.4 °
   Mg: 4 O at 1.94–1.98 Å
   Cr: 4 to 5 O at 1.60–2.04 Å
   Pb: 6 to 7 O at 2.16–3.07 Å
   O: 1 to 2 Cr at 1.60–2.04 Å, 1 to 2 Pb at 2.16–3.07 Å, 0 to 1 Mg at 1.94–1.98 Å
3) P1, 369.1 Å³ per formula unit, relative energy 0 meV/atom; a = 7.024 Å, b = 7.251 Å, c = 7.389 Å, α = 89.7 °, β = 89.7 °, γ = 78.7 °
   Mg: 5 O at 1.99–2.15 Å
   Cr: 4 O at 1.61–1.81 Å
   Pb: 5 to 7 O at 2.30–2.86 Å
   O: 1 Cr at 1.61–1.81 Å, 1 to 2 Pb at 2.30–2.86 Å, 0 to 1 Mg at 1.99–2.15 Å
4) P1, 380.0 Å³ per formula unit, relative energy 18 meV/atom; a = 6.789 Å, b = 7.234 Å, c = 7.769 Å, α = 89.3 °, β = 84.9 °, γ = 89.9 °
   Mg: 5 O at 2.00–2.11 Å
   Cr: 4 O at 1.62–1.79 Å
   Pb: 7 to 8 O at 2.29–3.04 Å
   O: 1 Cr at 1.62–1.79 Å, 0 to 1 Mg at 2.00–2.11 Å, 0 to 3 Pb at 2.29–3.04 Å

---

Pb3Cr2P4O16 polymorphs (±16 kJ/mol)

A) P4_12_12, 329.1 Å³ per formula unit, energy above the lowest 0.0 kJ/mol; a = 8.933 Å, c = 16.497 Å
   Cr: 6 O at 1.95–1.99 Å
   P: 4 O at 1.51–1.55 Å
   Pb: 6 to 8 O at 2.37–3.01 Å
   O: 1 P at 1.51–1.55 Å, 1 to 2 Pb at 2.37–3.01 Å, 0 to 1 Cr at 1.95–1.99 Å
B) P2_1/c, 329.3 Å³ per formula unit, energy above the lowest 1.9 kJ/mol; a = 8.914 Å, b = 8.957 Å, c = 9.234 Å, β = 116.7 °
   Cr: 6 O at 1.95–1.99 Å
   P: 4 O at 1.51–1.55 Å
   Pb: 6 to 8 O at 2.38–3.05 Å
   O: 1 P at 1.51–1.55 Å, 0 to 1 Cr at 1.95–1.99 Å, 1 to 2 Pb at 2.38–3.05 Å

---

Pb3Cr2N4 polymorphs (±7 meV/atom)

1) P-1, 154.1 Å³ per formula unit, relative energy 0 meV/atom; a = 6.520 Å, b = 9.911 Å, c = 9.999 Å, α = 72.9 °, β = 89.1 °, γ = 86.2 °
   Cr: 4 N at 1.83–1.86 Å, 2 Cr at 2.49–2.51 Å
   Pb: 2 to 4 N at 2.33–3.09 Å
   N: 2 Cr at 1.83–1.86 Å, 2 to 3 Pb at 2.33–3.09 Å
2) C2/c, 151.2 Å³ per formula unit, relative energy 0 meV/atom; a = 11.601 Å, b = 8.916 Å, c = 5.938 Å, β = 100.0 °
   Cr: 4 N at 1.79–1.86 Å, 1 Cr at 2.51 Å
   Pb: 2 to 3 N at 2.47–2.87 Å
   N: 2 Cr at 1.79–1.86 Å, 2 Pb at 2.47–2.87 Å

---

PbCrO4 polymorphs (±4 kJ/mol)

A) P2_1/c, 86.5 Å³ per formula unit, energy above the lowest 5.8 kJ/mol
   Cr: 4 O at 1.63–1.69 Å
   Pb: 7 O at 2.46–2.78 Å
   O: 1 Cr at 1.66 Å, 2 Pb at 2.52–2.74 Å
   O: 1 Cr at 1.63 Å, 1 Pb at 2.51 Å
   O: 1 Cr at 1.65 Å, 2 Pb at 2.50–2.78 Å
   O: 1 Cr at 1.69 Å, 2 Pb at 2.46–2.50 Å
B) P2_1/c, 86.1 Å³ per formula unit, energy above the lowest 0.0 kJ/mol
   Cr: 4 O at 1.64–1.67 Å
   Pb: 9 O at 2.48–3.08 Å
   O: 1 Cr at 1.64 Å, 2 Pb at 2.53–2.70 Å
   O: 1 Cr at 1.67 Å, 2 Pb at 2.48–2.57 Å
   O: 1 Cr at 1.65 Å, 2 Pb at 2.57–2.70 Å
   O: 1 Cr at 1.66 Å, 3 Pb at 2.50–3.08 Å